# Relaxed crystal structures (computed, machine-learned potential, ±0.9 kcal/mol per atom)

AcGaO3
Space group Pm-3m (No. 221), 5 atoms in the conventional cell
Cell: a = 3.918 Å
Ac ×1 at 0.0000 0.0000 0.0000; neighbours 12 O at 2.77 Å
Ga ×1 at 0.5000 0.5000 0.5000; neighbours 6 O at 1.96 Å
O ×3 at 0.5000 0.5000 0.0000; neighbours 2 Ga at 1.96 Å, 4 Ac at 2.77 Å
Volume 60.1 Å³ per formula unit, formation energy −357 kcal/mol
Same arrangement of atoms: NaTeO3, SmFeO3, ErAlO3, LuUO3

Li5OsO6
Space group C2/m (No. 12), 24 atoms in the conventional cell
Cell: a = 4.978 Å, b = 8.726 Å, c = 4.939 Å, β = 109.22 °
Li ×4 at 0.5000 0.3267 0.5000; neighbours 6 O at 2.02–2.09 Å
Li ×4 at 0.5000 0.1875 0.0000; neighbours 6 O at 2.02–2.19 Å
Li ×2 at 0.0000 0.0000 0.0000; neighbours 6 O at 2.03–2.21 Å
Os ×2 at 0.5000 0.0000 0.5000; neighbours 6 O at 1.83–1.91 Å
O ×8 at 0.7333 0.1547 0.7384; neighbours 1 Os at 1.91 Å, 5 Li at 2.02–2.05 Å
O ×4 at 0.2721 0.0000 0.7247; neighbours 1 Os at 1.83 Å, 5 Li at 2.09–2.21 Å
Volume 101.3 Å³ per formula unit, formation energy −502 kcal/mol

---

# Relaxed crystal structures (±0.03 eV per atom)

### LaGd3Cl4O4
Space group Amm2 (No. 38), 24 atoms in the conventional cell
Cell: a = 3.962 Å, b = 7.923 Å, c = 13.421 Å
La ×2 at 0.0000 0.5000 0.6585; neighbours 4 O at 2.36–2.38 Å, 6 Cl at 3.02–3.71 Å
Gd ×2 at 0.0000 0.5000 0.1665; neighbours 4 O at 2.26–2.28 Å, 6 Cl at 3.09–3.58 Å
Gd ×4 at 0.5000 0.2498 0.8361; neighbours 4 O at 2.27–2.29 Å, 6 Cl at 3.05–3.66 Å
Cl ×2 at 0.0000 0.5000 0.4333; neighbours 1 La at 3.02 Å, 5 Gd at 3.09–3.58 Å
Cl ×2 at 0.0000 0.5000 0.9352; neighbours 5 Gd at 3.10 Å, 1 La at 3.71 Å
Cl ×4 at 0.5000 0.2565 0.0632; neighbours 4 Gd at 3.05–3.66 Å, 2 La at 3.11 Å
O ×2 at 0.5000 0.5000 0.7534; neighbours 2 Gd at 2.27 Å, 2 La at 2.36 Å
O ×2 at 0.5000 0.5000 0.2506; neighbours 4 Gd at 2.28 Å
O ×4 at 0.0000 0.2548 0.2521; neighbours 3 Gd at 2.26–2.28 Å, 1 La at 2.38 Å
Volume 210.7 Å³ per formula unit, formation energy -41.43 eV per formula unit

### Zn2PrAsO2
Space group Amm2 (No. 38), 12 atoms in the conventional cell
Cell: a = 3.470 Å, b = 3.554 Å, c = 15.174 Å
Pr ×2 at 0.5000 0.5000 0.3116; neighbours 6 O at 2.37–2.53 Å, 1 As at 3.17 Å
Zn ×2 at 0.0000 0.0000 0.1395; neighbours 2 O at 2.04 Å, 2 As at 2.50 Å
Zn ×2 at 0.0000 0.0000 0.4783; neighbours 1 O at 2.03 Å, 4 As at 2.56 Å
As ×2 at 0.5000 0.5000 0.5204; neighbours 6 Zn at 2.50–2.56 Å, 1 Pr at 3.17 Å
O ×2 at 0.0000 0.0000 0.3449; neighbours 1 Zn at 2.03 Å, 4 Pr at 2.53 Å
O ×2 at 0.0000 0.5000 0.2052; neighbours 2 Zn at 2.04 Å, 2 Pr at 2.37 Å
Volume 93.6 Å³ per formula unit, formation energy -10.38 eV per formula unit

### Li3MnVP3O12
Space group P1 (No. 1), 40 atoms in the conventional cell
Cell: a = 8.287 Å, b = 8.296 Å, c = 8.912 Å, α = 62.66 °, β = 62.36 °, γ = 60.11 °
Li ×1 at 0.0820 0.3299 0.8464; neighbours 4 O at 1.85–2.16 Å
Li ×1 at 0.0168 0.8455 0.0213; neighbours 4 O at 2.02–2.41 Å
Li ×1 at 0.4458 0.7552 0.6575; neighbours 4 O at 1.95–2.28 Å
Li ×1 at 0.2758 0.9345 0.1163; neighbours 4 O at 1.87–2.14 Å
Li ×1 at 0.6676 0.2695 0.1368; neighbours 4 O at 1.86–2.25 Å
Li ×1 at 0.8596 0.5405 0.3580; neighbours 4 O at 1.97–2.13 Å
Mn ×1 at 0.8734 0.8579 0.4257; neighbours 6 O at 2.07–2.30 Å
Mn ×1 at 0.1576 0.1471 0.5522; neighbours 6 O at 2.09–2.33 Å
V ×1 at 0.3633 0.3390 0.9529; neighbours 6 O at 1.80–2.00 Å
V ×1 at 0.6712 0.6648 0.0180; neighbours 6 O at 1.77–2.00 Å
P ×1 at 0.7549 0.4477 0.7477; neighbours 4 O at 1.49–1.57 Å
P ×1 at 0.0702 0.7336 0.7375; neighbours 4 O at 1.49–1.61 Å
P ×1 at 0.4708 0.0483 0.7437; neighbours 4 O at 1.48–1.58 Å
P ×1 at 0.5573 0.9447 0.2401; neighbours 4 O at 1.51–1.56 Å
P ×1 at 0.9586 0.2647 0.2305; neighbours 4 O at 1.50–1.57 Å
P ×1 at 0.2682 0.5490 0.2243; neighbours 4 O at 1.49–1.58 Å
O ×1 at 0.7985 0.4723 0.8884; neighbours 1 P at 1.57 Å, 2 Li at 1.97–2.25 Å, 1 V at 1.97 Å
O ×1 at 0.8853 0.2451 0.7397; neighbours 1 P at 1.49 Å, 1 Mn at 2.11 Å
O ×1 at 0.5345 0.4827 0.8119; neighbours 1 P at 1.55 Å, 1 V at 1.92 Å, 1 Li at 1.99 Å
O ×1 at 0.1846 0.5149 0.8045; neighbours 1 P at 1.54 Å, 1 Li at 1.92 Å, 1 V at 1.99 Å
O ×1 at 0.8513 0.7707 0.8743; neighbours 1 P at 1.61 Å, 1 V at 1.77 Å
O ×1 at 0.4853 0.8458 0.8858; neighbours 1 P at 1.56 Å, 1 V at 1.94 Å, 1 Li at 2.14 Å
O ×1 at 0.7774 0.6098 0.5725; neighbours 1 P at 1.53 Å, 2 Li at 1.97–2.28 Å, 1 Mn at 2.19 Å
O ×1 at 0.1483 0.8490 0.7612; neighbours 1 P at 1.52 Å, 2 Li at 2.04 Å, 1 Mn at 2.33 Å
O ×1 at 0.0593 0.7897 0.5574; neighbours 1 P at 1.49 Å, 1 Mn at 2.07 Å
O ×1 at 0.4868 0.1730 0.8238; neighbours 1 P at 1.58 Å, 1 V at 1.80 Å
O ×1 at 0.2642 0.1402 0.7350; neighbours 1 P at 1.51 Å, 1 Li at 1.85 Å, 1 Mn at 2.15 Å
O ×1 at 0.6272 0.0301 0.5737; neighbours 1 P at 1.48 Å, 1 Mn at 2.07 Å
O ×1 at 0.4223 0.9417 0.4273; neighbours 1 P at 1.51 Å, 1 Li at 1.95 Å, 1 Mn at 2.17 Å
O ×1 at 0.7729 0.8463 0.2313; neighbours 1 P at 1.53 Å, 2 Li at 2.02–2.13 Å, 1 Mn at 2.30 Å
O ×1 at 0.5148 0.8384 0.1660; neighbours 1 P at 1.55 Å, 1 Li at 1.92 Å, 1 V at 1.95 Å
O ×1 at 0.9828 0.2392 0.3975; neighbours 1 P at 1.50 Å, 1 Mn at 2.09 Å, 1 Li at 2.10 Å
O ×1 at 0.8671 0.1401 0.2396; neighbours 1 P at 1.52 Å, 1 Li at 1.86 Å, 1 Mn at 2.15 Å
O ×1 at 0.2080 0.4165 0.4049; neighbours 1 P at 1.49 Å, 1 Mn at 2.15 Å
O ×1 at 0.5225 0.1591 0.1178; neighbours 1 P at 1.56 Å, 1 Li at 1.93 Å, 1 V at 1.99 Å
O ×1 at 0.1611 0.2156 0.0848; neighbours 1 P at 1.57 Å, 2 Li at 1.96–2.16 Å, 1 V at 2.00 Å
O ×1 at 0.8305 0.4839 0.1732; neighbours 1 P at 1.56 Å, 1 V at 1.93 Å, 1 Li at 2.04 Å
O ×1 at 0.4862 0.5212 0.1602; neighbours 1 P at 1.55 Å, 1 Li at 1.91 Å, 1 V at 2.00 Å
O ×1 at 0.1433 0.7651 0.2056; neighbours 1 P at 1.53 Å, 2 Li at 1.87–2.03 Å, 1 Mn at 2.25 Å
O ×1 at 0.2255 0.5075 0.0924; neighbours 1 P at 1.58 Å, 1 V at 1.87 Å, 1 Li at 2.41 Å
Volume 224.7 Å³ per formula unit, formation energy -50.93 eV per formula unit

---

# Average Li voltages between lowest structures, 0 K (±0.18 V)

| composition without Li | step | Li per unit of it | voltage against Li metal (V) |
| --- | --- | --- | --- |
| W2P3O13 | W2P3O13 to LiW2P3O13 | 0 to 1 | 3.10 |
| Y5Mo2O12 | Y5Mo2O12 to LiY5Mo2O12 | 0 to 1 | 1.58 |

---

# Reactions of SiO2 with oxides of the lanthanides (±18 kJ/mol)

element	reaction	energy per formula unit of product (kJ/mol)	change in volume (%)
La	La2O3 + 2 SiO2 -> La2Si2O7	-192	-8.4
Ce	Ce2O3 + 2 SiO2 -> Ce2Si2O7	-162	-7.6
Pr	Pr2O3 + 2 SiO2 -> Pr2Si2O7	-151	-13.3
Nd	Nd2O3 + 2 SiO2 -> Nd2Si2O7	-144	-13.3
Sm	Sm2O3 + 2 SiO2 -> Sm2Si2O7	-125	-12.7
Eu	Eu2O3 + 2 SiO2 -> Eu2Si2O7	-105	-5.0
Gd	Gd2O3 + 2 SiO2 -> Gd2Si2O7	-115	-12.0
Tb	Tb2O3 + 2 SiO2 -> Tb2Si2O7	-110	-12.0
Dy	Dy2O3 + 2 SiO2 -> Dy2Si2O7	-108	-12.5
Ho	Ho2O3 + 2 SiO2 -> Ho2Si2O7	-106	-6.0
Er	Er2O3 + 2 SiO2 -> Er2Si2O7	-108	-4.3
Tm	Tm2O3 + 2 SiO2 -> Tm2Si2O7	-107	-4.4
Yb	Yb2O3 + 2 SiO2 -> Yb2Si2O7	-98	-4.5
Lu	Lu2O3 + 2 SiO2 -> Lu2Si2O7	-91	-4.6

---

# Reactions of Nb2O5 with oxides of group 3 (±2 kcal/mol)

| element | reaction | reaction energy per formula unit formed (kcal/mol) |
| --- | --- | --- |
| Sc | Sc2O3 + Nb2O5 -> 2 ScNbO4 | -10 |
| Y | Y2O3 + Nb2O5 -> 2 YNbO4 | -23 |
| La | La2O3 + Nb2O5 -> 2 LaNbO4 | -29 |

---

# Reactions of Sb2O3 with oxides of the lanthanides (±0.3 eV)

element  reaction                          energy per formula unit of product (eV)
La       3 La2O3 + 5 Sb2O3 -> 2 La3Sb5O12  -2.21
Pr       3 Pr2O3 + 5 Sb2O3 -> 2 Pr3Sb5O12  -2.07
Nd       3 Nd2O3 + 5 Sb2O3 -> 2 Nd3Sb5O12  -2.10
Sm       3 Sm2O3 + 5 Sb2O3 -> 2 Sm3Sb5O12  -2.06
Eu       3 Eu2O3 + 5 Sb2O3 -> 2 Eu3Sb5O12  -1.77
Gd       3 Gd2O3 + 5 Sb2O3 -> 2 Gd3Sb5O12  -1.97
Tb       3 Tb2O3 + 5 Sb2O3 -> 2 Tb3Sb5O12  -1.97
Dy       3 Dy2O3 + 5 Sb2O3 -> 2 Dy3Sb5O12  -2.01
Ho       3 Ho2O3 + 5 Sb2O3 -> 2 Ho3Sb5O12  -1.94
Er       3 Er2O3 + 5 Sb2O3 -> 2 Er3Sb5O12  -1.90
Tm       3 Tm2O3 + 5 Sb2O3 -> 2 Tm3Sb5O12  -1.79
Lu       3 Lu2O3 + 5 Sb2O3 -> 2 Lu3Sb5O12  -1.36

---

# Reactions of Al2O3 with oxides of the alkaline earth metals (±19 kJ/mol)

element  reaction                 energy per formula unit of product (kJ/mol)
Ca       CaO + 2 Al2O3 = CaAl4O7  −18
Sr       SrO + 2 Al2O3 = SrAl4O7  −63
Ba       BaO + 2 Al2O3 = BaAl4O7  −94

---

# Reactions of BeO with oxides of the alkali metals (±3 kcal/mol)

- Na: reaction Na2O + 2 BeO -> Na2Be2O3, reaction energy per formula unit formed -4 kcal/mol, change in volume -9.8 %
- K: reaction K2O + 2 BeO -> K2Be2O3, reaction energy per formula unit formed -6 kcal/mol, change in volume 20.3 %
- Rb: reaction Rb2O + 2 BeO -> Rb2Be2O3, reaction energy per formula unit formed -17 kcal/mol, change in volume 5.0 %

---

# Average Ca voltages between lowest structures, 0 K (±0.14 V)

| composition without Ca | step | Ca per unit of it | voltage against Ca metal (V) |
| --- | --- | --- | --- |
| FeSi2O6 | CaFe2Si4O12 to CaFeSi2O6 | 0.5 to 1 | 2.69 |
| Fe2O3 | Fe2O3 to Ca2Fe22O33 | 0 to 0.18 | 1.98 |
| Fe2O3 | Ca2Fe22O33 to CaFe4O6 | 0.18 to 0.5 | 1.86 |
| Fe3O5 | Ca3Fe15O25 to CaFe3O5 | 0.6 to 1 | 2.19 |
| Fe3P4O14 | Fe3P4O14 to CaFe3P4O14 | 0 to 1 | 3.39 |
| MnO2 | MnO2 to CaMn8O16 | 0 to 0.12 | 3.38 |
| MnO2 | CaMn8O16 to CaMn3O6 | 0.12 to 0.33 | 3.31 |
| MnO2 | CaMn3O6 to CaMn2O4 | 0.33 to 0.5 | 2.94 |
| MnO2 | CaMn2O4 to CaMnO2 | 0.5 to 1 | 1.92 |
| MnO3 | CaMnO3 to Ca2MnO3 | 1 to 2 | 2.21 |

---

# Reactions of V2O5 with oxides of the alkaline earth metals (±0.2 eV)

element,reaction,energy per formula unit of product (eV),change in volume (%)
Mg,3 MgO + V2O5 ⟶ Mg3V2O8,-1.31,-1.0
Ca,3 CaO + V2O5 ⟶ Ca3V2O8,-3.41,5.6
Sr,3 SrO + V2O5 ⟶ Sr3V2O8,-5.23,-5.3
Ba,3 BaO + V2O5 ⟶ Ba3V2O8,-6.83,-5.3